Crystal structures (computed, ±5 kJ/mol per atom)

### RbLiC4N6
Space group I4/mcm (No. 140), 48 atoms in the conventional cell
Cell: a = 7.158 Å, c = 14.131 Å
Rb ×4 at 0.5000 0.5000 0.2500
Li ×4 at 0.5000 0.0000 0.2500
C ×16 at 0.8035 0.6965 0.4202
N ×8 at 0.7397 0.7603 0.5000
N ×16 at 0.8487 0.6513 0.3439
Volume 181.0 Å³ per formula unit, formation energy −73 kJ/mol
Same arrangement of atoms: KLiC4N6

### LiYC2N4
Space group Pbcn (No. 60), 32 atoms in the conventional cell
Cell: a = 9.792 Å, b = 6.939 Å, c = 6.050 Å
Li ×4 at 0.5000 0.8894 0.2500
Y ×4 at 0.5000 0.3592 0.2500
C ×8 at 0.2479 0.3879 0.5797
N ×8 at 0.3744 0.3922 0.5761
N ×8 at 0.3762 0.1154 0.0827
Volume 102.8 Å³ per formula unit, formation energy −599 kJ/mol

### NaLi2NiCPO7
Space group P2_1 (No. 4), 26 atoms in the conventional cell
Cell: a = 4.964 Å, b = 6.450 Å, c = 8.333 Å, β = 95.05 °
Na ×2 at 0.7304 0.9777 0.7666
Li ×2 at 0.2095 0.7282 0.6019
Li ×2 at 0.7371 0.5038 0.7760
Ni ×2 at 0.2107 0.2479 0.8350
P ×2 at 0.2721 0.7432 0.9112
C ×2 at 0.3155 0.2368 0.5468
O ×2 at 0.6068 0.7119 0.5938
O ×2 at 0.0650 0.2383 0.5743
O ×2 at 0.4913 0.2609 0.6692
O ×2 at 0.2050 0.9321 0.8016
O ×2 at 0.1569 0.5602 0.8076
O ×2 at 0.8500 0.2581 0.9281
O ×2 at 0.5816 0.7198 0.9432
Volume 132.9 Å³ per formula unit, formation energy −2731 kJ/mol

### Na2Li4Ni2C4SO16
Space group Fddd (No. 70), 232 atoms in the conventional cell, origin choice 2
Cell: a = 12.837 Å, b = 13.601 Å, c = 13.680 Å
Na ×16 at 0.3750 0.1525 0.3750
Li ×32 at 0.1554 0.2619 0.4157
Ni ×16 at 0.2500 0.0000 0.2500
C ×32 at 0.2260 0.2155 0.2174
S ×8 at 0.1250 0.1250 0.6250
O ×32 at 0.1527 0.2240 0.2796
O ×32 at 0.2637 0.0264 0.3969
O ×32 at 0.2953 0.1476 0.2277
O ×32 at 0.5588 0.1886 0.1871
Volume 298.5 Å³ per formula unit, formation energy −5136 kJ/mol